Crystal structure (calculated, ±0.7 kcal/mol per atom)

### Li3InF6
Space group Fm-3m (No. 225), 40 atoms in the conventional cell
Cell: a = 7.912 Å
Li ×8 at 0.7500 0.7500 0.2500
Li ×4 at 0.0000 0.0000 0.5000
In ×4 at 0.5000 0.0000 0.5000
F ×24 at 0.0000 0.0000 0.2564
Volume 123.8 Å³ per formula unit, formation energy -632 kcal/mol
Same arrangement of atoms: Li3InCl6, Li3RhF6, Na3SmCl6, Li3IrF6

Crystal structures (±5 kJ/mol per atom)

MgVP2O7
Space group C2 (No. 5), 22 atoms in the conventional cell
Cell: a = 6.639 Å, b = 8.582 Å, c = 4.493 Å, β = 102.06 °
Mg ×2 at 0.5000 0.2526 0.0000; neighbours 7 O at 2.05–2.57 Å
V ×2 at 0.5000 0.6267 0.5000; neighbours 6 O at 2.14–2.17 Å
P ×4 at 0.7113 0.9632 0.9006; neighbours 4 O at 1.50–1.62 Å
O ×4 at 0.8702 0.9438 0.1959; neighbours 1 P at 1.52 Å, 1 Mg at 2.13 Å, 1 V at 2.14 Å
O ×4 at 0.2632 0.1036 0.2863; neighbours 1 P at 1.50 Å, 1 V at 2.17 Å, 1 Mg at 2.57 Å
O ×4 at 0.3038 0.8045 0.2484; neighbours 1 P at 1.51 Å, 1 Mg at 2.14 Å, 1 V at 2.17 Å
O ×2 at 0.5000 0.0137 0.0000; neighbours 2 P at 1.62 Å, 1 Mg at 2.05 Å
Volume 125.2 Å³ per formula unit, formation energy -2717 kJ/mol

---

Fe3O4F2
Space group P4_2/mnm (No. 136), 18 atoms in the conventional cell
Cell: a = 4.584 Å, c = 8.866 Å
Fe ×4 at 0.0000 0.0000 0.6813; neighbours 4 O at 1.92–2.00 Å, 2 F at 2.02 Å
Fe ×2 at 0.0000 0.0000 0.0000; neighbours 4 O at 1.86 Å, 2 F at 2.02 Å
O ×8 at 0.1935 0.8065 0.8452; neighbours 3 Fe at 1.86–2.00 Å
F ×4 at 0.1890 0.8110 0.5000; neighbours 3 Fe at 2.02 Å
Volume 93.2 Å³ per formula unit, formation energy -1551 kJ/mol

---

Mg6LaHf
Space group P-6m2 (No. 187), 8 atoms in the conventional cell
Cell: a = 6.560 Å, c = 5.120 Å
La ×1 at 0.3333 0.6667 0.0000; neighbours 12 Mg at 3.23–3.28 Å, 6 Hf at 4.57 Å, 2 La at 5.12 Å
Hf ×1 at 0.0000 0.0000 0.5000; neighbours 12 Mg at 3.15–3.28 Å, 6 La at 4.57 Å
Mg ×3 at 0.3241 0.1621 0.0000; neighbours 2 Hf at 3.15 Å, 8 Mg at 3.18–3.37 Å, 2 La at 3.28 Å
Mg ×3 at 0.9863 0.4932 0.5000; neighbours 8 Mg at 3.15–3.41 Å, 2 La at 3.23 Å, 2 Hf at 3.28 Å
Volume 190.9 Å³ per formula unit, formation energy 33 kJ/mol

---

Ba3SrI8
Space group I4/mmm (No. 139), 24 atoms in the conventional cell
Cell: a = 8.123 Å, c = 16.242 Å
Ba ×4 at 0.0000 0.5000 0.7500; neighbours 8 I at 3.54 Å
Ba ×2 at 0.5000 0.5000 0.0000; neighbours 8 I at 3.54 Å
Sr ×2 at 0.0000 0.0000 0.0000; neighbours 8 I at 3.46 Å
I ×16 at 0.7460 0.2540 0.6231; neighbours 1 Sr at 3.46 Å, 3 Ba at 3.54 Å
Volume 535.8 Å³ per formula unit, formation energy -2365 kJ/mol